Crystal structure (computed, machine-learned potential, ±5 kJ/mol per atom)

SrMg6Nb
Space group P-6m2 (No. 187), 8 atoms in the conventional cell
Cell: a = 6.509 Å, c = 5.115 Å
Sr ×1 at 0.6667 0.3333 0.0000; neighbours 12 Mg at 3.23–3.26 Å
Mg ×3 at 0.6442 0.8221 0.0000; neighbours 8 Mg at 3.04–3.47 Å, 2 Nb at 3.10 Å, 2 Sr at 3.26 Å
Mg ×3 at 0.3156 0.1578 0.5000; neighbours 8 Mg at 3.08–3.43 Å, 2 Sr at 3.23 Å, 2 Nb at 3.26 Å
Nb ×1 at 0.3333 0.6667 0.5000; neighbours 12 Mg at 3.10–3.26 Å
Volume 187.7 Å³ per formula unit, formation energy 157 kJ/mol

---

Crystal structure (±1.2 kcal/mol per atom)

### HfOsAs
Space group P-62m (No. 189), 9 atoms in the conventional cell
Cell: a = 6.521 Å, c = 3.917 Å
Hf ×3; neighbours 5 As at 2.73–2.77 Å, 6 Os at 2.93–3.08 Å, 6 Hf at 3.39–3.92 Å
As ×2; neighbours 3 Os at 2.51 Å, 6 Hf at 2.77 Å
As ×1; neighbours 6 Os at 2.53 Å, 3 Hf at 2.73 Å
Os ×3; neighbours 4 As at 2.51–2.53 Å, 2 Os at 2.78 Å, 6 Hf at 2.93–3.08 Å
Volume 48.1 Å³ per formula unit, formation energy -47 kcal/mol